## Relaxed crystal structures (computed, ±1.2 kcal/mol per atom)

Ti2NbAl
Space group Cmcm (No. 63), 16 atoms in the conventional cell
Cell: a = 6.051 Å, b = 9.535 Å, c = 4.657 Å
Ti ×8 at 0.7639 0.9033 0.2500; neighbours 4 Nb at 2.77–2.89 Å, 4 Al at 2.78–2.87 Å, 6 Ti at 2.86–3.74 Å
Nb ×4 at 0.5000 0.1401 0.2500; neighbours 8 Ti at 2.77–2.89 Å, 4 Al at 2.98–3.03 Å, 2 Nb at 3.54 Å
Al ×4 at 0.5000 0.6643 0.2500; neighbours 8 Ti at 2.78–2.87 Å, 4 Nb at 2.98–3.03 Å
Volume 67.2 Å³ per formula unit, formation energy -24 kcal/mol

Na3BiSiCO7
Space group P2_1/m (No. 11), 26 atoms in the conventional cell
Cell: a = 5.077 Å, b = 7.050 Å, c = 9.393 Å, β = 91.76 °
Na ×2 at 0.7208 0.2500 0.4129; neighbours 6 O at 2.36–2.61 Å
Na ×4 at 0.2542 0.0066 0.2533; neighbours 7 O at 2.31–2.94 Å
Si ×2 at 0.7877 0.2500 0.0995; neighbours 4 O at 1.62–1.66 Å
Bi ×2 at 0.7373 0.7500 0.1300; neighbours 6 O at 2.16–2.68 Å
C ×2 at 0.7710 0.7500 0.4466; neighbours 3 O at 1.28 Å
O ×2 at 0.2342 0.2500 0.4170; neighbours 1 C at 1.28 Å, 4 Na at 2.31–2.61 Å
O ×2 at 0.5513 0.7500 0.3730; neighbours 1 C at 1.29 Å, 3 Na at 2.47–2.59 Å, 1 Bi at 2.50 Å
O ×2 at 0.9925 0.7500 0.3839; neighbours 1 C at 1.29 Å, 3 Na at 2.36–2.58 Å, 1 Bi at 2.68 Å
O ×4 at 0.6910 0.0659 0.1874; neighbours 1 Si at 1.62 Å, 1 Bi at 2.31 Å, 3 Na at 2.36–2.94 Å
O ×2 at 0.1095 0.2500 0.0940; neighbours 1 Si at 1.64 Å, 1 Bi at 2.27 Å, 2 Na at 2.38 Å
O ×2 at 0.3228 0.7500 0.0690; neighbours 1 Si at 1.66 Å, 1 Bi at 2.16 Å, 2 Na at 2.54 Å
Volume 168.0 Å³ per formula unit, formation energy -631 kcal/mol

LaFePO
Space group P4/nmm (No. 129), 8 atoms in the conventional cell, origin choice 2
Cell: a = 3.936 Å, c = 8.473 Å
La ×2 at 0.7500 0.7500 0.1499; neighbours 4 O at 2.34 Å, 4 P at 3.35 Å, 4 Fe at 3.56 Å
Fe ×2 at 0.2500 0.7500 0.5000; neighbours 4 P at 2.26 Å, 4 Fe at 2.78 Å, 4 La at 3.56 Å
P ×2 at 0.7500 0.7500 0.6311; neighbours 4 Fe at 2.26 Å, 4 La at 3.35 Å
O ×2 at 0.2500 0.7500 0.0000; neighbours 4 La at 2.34 Å
Volume 65.6 Å³ per formula unit, formation energy -191 kcal/mol